Crystal structures (computed, machine-learned potential, ±3 kJ/mol per atom)

### AgVOF4
Space group P2_1/c (No. 14), 28 atoms in the conventional cell
Cell: a = 5.494 Å, b = 4.984 Å, c = 13.602 Å, β = 100.19 °
V ×4 at 0.3354 0.4288 0.6432
Ag ×4 at 0.8212 0.9630 0.6123
O ×4 at 0.1585 0.6313 0.5764
F ×4 at 0.6290 0.5146 0.6116
F ×4 at 0.1119 0.2610 0.7064
F ×4 at 0.3189 0.1418 0.5600
F ×4 at 0.4133 0.6333 0.7584
Volume 91.7 Å³ per formula unit, formation energy -1552 kJ/mol

### MgMn6O6F6
Space group P1 (No. 1), 19 atoms in the conventional cell
Cell: a = 3.032 Å, b = 5.159 Å, c = 14.331 Å, α = 85.80 °, β = 89.13 °, γ = 89.68 °
Mg ×1 at 0.0179 0.8393 0.1627
Mn ×1 at 0.0316 0.2563 0.9542
Mn ×1 at 0.0013 0.4921 0.3750
Mn ×1 at 0.9792 0.3112 0.6694
Mn ×1 at 0.5175 0.3386 0.1660
Mn ×1 at 0.4932 0.9159 0.5187
Mn ×1 at 0.5174 0.7210 0.8160
O ×1 at 0.5333 0.4590 0.9082
O ×1 at 0.0223 0.2013 0.0975
O ×1 at 0.9767 0.5852 0.7493
O ×1 at 0.9972 0.7794 0.4549
O ×1 at 0.0126 0.4806 0.2330
O ×1 at 0.9901 0.0571 0.5836
F ×1 at 0.5120 0.9595 0.2385
F ×1 at 0.4594 0.4932 0.6015
F ×1 at 0.0768 0.9147 0.8887
F ×1 at 0.5237 0.7142 0.0905
F ×1 at 0.5008 0.2530 0.4133
F ×1 at 0.5248 0.0944 0.7412
Volume 223.5 Å³ per formula unit, formation energy -4502 kJ/mol